Reactions of solids, 0 K (computed)

2 Mg3N2 + 3 ZrI4 = 6 MgI2 + Zr3N4   -10.07 ± 0.9 eV
3 MgTe + 2 YBr3 = 3 MgBr2 + Y2Te3   -0.59 ± 0.4 eV
4 YN + 3 ZrF4 = 4 YF3 + Zr3N4   -8.60 ± 0.8 eV
3 SrBr2 + Al2Se3 = 3 SrSe + 2 AlBr3   2.75 ± 0.4 eV

* * *

Mixtures of solids and their lowest-energy products at 0 K

3 Mg3N2 + 4 Ta -> 7 Mg + 2 MgTa2N3   -221 ± 150 kJ/mol
WTe2 + 2 Zn -> W + 2 ZnTe   -189 ± 18 kJ/mol
Ta2O5 + MoO2: no products of lower energy found